Crystal structure (computed, machine-learned potential, ±3 kJ/mol per atom)

Tl2V3O8
Space group P4bm (No. 100), 26 atoms in the conventional cell
Cell: a = 8.925 Å, c = 5.319 Å
Tl ×4 at 0.6714 0.1714 0.7613
V ×4 at 0.1342 0.6342 0.2956
V ×2 at 0.5000 0.5000 0.3050
O ×2 at 0.5000 0.0000 0.4159
O ×4 at 0.1313 0.6313 0.9880
O ×8 at 0.5867 0.6925 0.4107
O ×2 at 0.5000 0.5000 0.0041
Volume 211.8 Å³ per formula unit, formation energy -2625 kJ/mol

* * *

Crystal structures (±0.7 kcal/mol per atom)

Tl2WO4
Space group P-3m1 (No. 164), 14 atoms in the conventional cell
Cell: a = 6.159 Å, c = 8.287 Å
Tl ×2 at 0.3333 0.6667 0.3220
Tl ×1 at 0.0000 0.0000 0.0000
Tl ×1 at 0.0000 0.0000 0.5000
W ×2 at 0.3333 0.6667 0.8187
O ×6 at 0.8229 0.1771 0.2563
O ×2 at 0.6667 0.3333 0.9655
Volume 136.1 Å³ per formula unit, formation energy -262 kcal/mol

---

TlW3O9
Space group Pm (No. 6), 13 atoms in the conventional cell
Cell: a = 7.371 Å, b = 3.796 Å, c = 7.394 Å, β = 119.88 °
Tl ×1 at 0.0413 0.5000 0.0765
W ×1 at 0.0030 0.0000 0.5029
W ×1 at 0.5033 0.0000 0.0065
W ×1 at 0.4999 0.0000 0.5028
O ×1 at 0.9990 0.5000 0.4935
O ×1 at 0.7803 0.0000 0.5613
O ×1 at 0.7872 0.0000 0.2019
O ×1 at 0.4135 0.0000 0.2016
O ×1 at 0.4989 0.5000 0.9984
O ×1 at 0.5683 0.0000 0.7787
O ×1 at 0.4939 0.5000 0.4933
O ×1 at 0.2097 0.0000 0.7788
O ×1 at 0.2017 0.0000 0.4038
Volume 179.4 Å³ per formula unit, formation energy -622 kcal/mol

---

TlW6O18
Space group P-31m (No. 162), 25 atoms in the conventional cell
Cell: a = 7.413 Å, c = 7.508 Å
Tl ×1 at 0.0000 0.0000 0.5000
W ×6 at 0.0000 0.5314 0.7500
O ×12 at 0.2061 0.7843 0.2515
O ×3 at 0.5000 0.5000 0.5000
O ×3 at 0.5000 0.5000 0.0000
Volume 357.4 Å³ per formula unit, formation energy -1232 kcal/mol

---

TlZrO3
Space group Pm-3m (No. 221), 5 atoms in the conventional cell
Cell: a = 4.132 Å
Zr ×1 at 0.5000 0.5000 0.5000
Tl ×1 at 0.0000 0.0000 0.0000
O ×3 at 0.5000 0.5000 0.0000
Volume 70.5 Å³ per formula unit, formation energy -258 kcal/mol

---

Tm2O3
Space group C2/m (No. 12), 30 atoms in the conventional cell
Cell: a = 13.766 Å, b = 3.422 Å, c = 8.479 Å, β = 100.16 °
Tm ×4 at 0.1356 0.5000 0.9870
Tm ×4 at 0.1905 0.5000 0.6372
Tm ×4 at 0.0323 0.0000 0.3145
O ×4 at 0.1275 0.0000 0.7816
O ×4 at 0.2082 0.0000 0.1226
O ×4 at 0.0296 0.5000 0.1569
O ×4 at 0.3256 0.5000 0.5313
O ×2 at 0.5000 0.0000 0.5000
Volume 65.5 Å³ per formula unit, formation energy -450 kcal/mol

---

Tm2O3
Space group P-3m1 (No. 164), 5 atoms in the conventional cell
Cell: a = 3.597 Å, c = 5.738 Å
Tm ×2 at 0.6667 0.3333 0.7524
O ×2 at 0.6667 0.3333 0.3528
O ×1 at 0.0000 0.0000 0.0000
Volume 64.3 Å³ per formula unit, formation energy -446 kcal/mol

---

Tm2O3
Space group Ia-3 (No. 206), 80 atoms in the conventional cell
Cell: a = 10.447 Å
Tm ×8 at 0.5000 0.0000 0.5000
Tm ×24 at 0.2500 0.7172 0.5000
O ×48 at 0.4020 0.1407 0.3698
Volume 71.3 Å³ per formula unit, formation energy -454 kcal/mol

---

TmO3
Space group P6_3/m (No. 176), 8 atoms in the conventional cell
Cell: a = 6.345 Å, c = 3.338 Å
Tm ×2 at 0.6667 0.3333 0.7500
O ×6 at 0.5806 0.6380 0.7500
Volume 58.2 Å³ per formula unit, formation energy -147 kcal/mol